## Relaxed crystal structure (calculated, from a machine-learned potential, ±0.03 eV per atom)

### Tb5RhBr9
Space group I4_1/a (No. 88), 240 atoms in the conventional cell, origin choice 2
Cell: a = 12.694 Å, c = 45.081 Å
Tb ×16 at 0.9538 0.1078 0.5375
Tb ×16 at 0.0486 0.9229 0.5945
Tb ×16 at 0.7703 0.0105 0.5962
Tb ×16 at 0.8355 0.3020 0.5907
Tb ×16 at 0.5468 0.9017 0.5336
Rh ×16 at 0.9593 0.1203 0.5981
Br ×16 at 0.1565 0.1994 0.5244
Br ×16 at 0.0585 0.8808 0.6575
Br ×16 at 0.7361 0.9831 0.6589
Br ×16 at 0.0546 0.9074 0.5302
Br ×16 at 0.8592 0.8000 0.5923
Br ×16 at 0.7501 0.0038 0.5320
Br ×16 at 0.5669 0.9020 0.5942
Br ×16 at 0.3550 0.7964 0.5313
Br ×16 at 0.4444 0.0957 0.5292
Volume 454.0 Å³ per formula unit, formation energy -27.69 eV per formula unit
Same arrangement of atoms: Y5RuBr9, Sc5IrCl9, Sc5OsCl9, Ho5IrBr9

* * *

## Relaxed crystal structures (±5 kJ/mol per atom)

### Sb2TeF14
Space group P2_1/c (No. 14), 68 atoms in the conventional cell
Cell: a = 7.376 Å, b = 14.199 Å, c = 9.397 Å, β = 90.96 °
Sb ×4 at 0.6713 0.1118 0.2331; neighbours 6 F at 1.85–2.03 Å
Sb ×4 at 0.1082 0.9469 0.2612; neighbours 6 F at 1.83–2.01 Å
Te ×4 at 0.7880 0.7296 0.4748; neighbours 3 F at 1.82–1.84 Å
F ×4 at 0.5353 0.0228 0.3268; neighbours 1 Sb at 1.85 Å
F ×4 at 0.8367 0.1900 0.1423; neighbours 1 Sb at 1.87 Å
F ×4 at 0.6489 0.0449 0.0650; neighbours 1 Sb at 1.85 Å
F ×4 at 0.6375 0.8338 0.0941; neighbours 1 Te at 1.83 Å
F ×4 at 0.9009 0.7175 0.1318; neighbours 1 Te at 1.84 Å
F ×4 at 0.6349 0.6697 0.9689; neighbours 1 Te at 1.82 Å
F ×4 at 0.9659 0.6425 0.8589; neighbours 1 Sb at 1.89 Å
F ×4 at 0.9907 0.5962 0.5938; neighbours 1 Sb at 1.88 Å
F ×4 at 0.4657 0.3123 0.6890; neighbours 1 Sb at 1.90 Å
F ×4 at 0.1792 0.5012 0.9326; neighbours 1 Sb at 1.84 Å
F ×4 at 0.1994 0.4511 0.6605; neighbours 1 Sb at 1.86 Å
F ×4 at 0.3011 0.6331 0.7394; neighbours 1 Sb at 1.83 Å
F ×4 at 0.8874 0.4714 0.7795; neighbours 2 Sb at 2.01–2.03 Å
F ×4 at 0.7199 0.3253 0.9015; neighbours 1 Sb at 1.85 Å
Volume 246.0 Å³ per formula unit, formation energy −3799 kJ/mol

### Ti9O8
Space group P-1 (No. 2), 34 atoms in the conventional cell
Cell: a = 5.991 Å, b = 6.660 Å, c = 9.005 Å, α = 76.46 °, β = 89.16 °, γ = 77.43 °
Ti ×2 at 0.7644 0.5091 0.8383; neighbours 6 O at 2.02–2.14 Å, 2 Ti at 2.89 Å
Ti ×2 at 0.3943 0.8371 0.9296; neighbours 5 O at 2.11–2.22 Å, 4 Ti at 2.72–2.82 Å
Ti ×2 at 0.0599 0.1647 0.0684; neighbours 5 O at 2.12–2.21 Å, 4 Ti at 2.72–2.81 Å
Ti ×2 at 0.4489 0.8208 0.2857; neighbours 6 O at 2.10–2.21 Å, 2 Ti at 2.66–2.78 Å
Ti ×2 at 0.0607 0.1674 0.3745; neighbours 5 O at 2.12–2.18 Å, 5 Ti at 2.73–2.90 Å
Ti ×2 at 0.9048 0.8520 0.2740; neighbours 5 O at 2.14–2.21 Å, 5 Ti at 2.74–2.81 Å
Ti ×2 at 0.7562 0.4812 0.1737; neighbours 5 O at 2.13–2.22 Å, 6 Ti at 2.75–2.89 Å
Ti ×2 at 0.6062 0.1620 0.3749; neighbours 5 O at 2.09–2.20 Å, 4 Ti at 2.73–2.75 Å
Ti ×2 at 0.2696 0.4894 0.5179; neighbours 6 O at 2.08–2.20 Å, 3 Ti at 2.66–2.83 Å
O ×2 at 0.8218 0.1734 0.8808; neighbours 6 Ti at 2.12–2.21 Å
O ×1 at 0.5000 0.5000 0.0000; neighbours 6 Ti at 2.14–2.17 Å
O ×2 at 0.3353 0.1720 0.9018; neighbours 6 Ti at 2.11–2.22 Å
O ×1 at 0.0000 0.5000 0.0000; neighbours 6 Ti at 2.02–2.13 Å
O ×2 at 0.4761 0.4933 0.3254; neighbours 6 Ti at 2.08–2.15 Å
O ×2 at 0.3351 0.1555 0.2234; neighbours 6 Ti at 2.11–2.16 Å
O ×2 at 0.1728 0.8271 0.4403; neighbours 6 Ti at 2.14–2.17 Å
O ×2 at 0.0119 0.5048 0.3419; neighbours 6 Ti at 2.09–2.22 Å
O ×2 at 0.6723 0.8353 0.4631; neighbours 6 Ti at 2.08–2.20 Å
Volume 170.3 Å³ per formula unit, formation energy −4084 kJ/mol

### W5I16
Space group Pna2_1 (No. 33), 84 atoms in the conventional cell
Cell: a = 29.700 Å, b = 10.217 Å, c = 10.085 Å
W ×4 at 0.8764 0.3252 0.5714; neighbours 4 W at 2.65–2.68 Å, 5 I at 2.76–2.87 Å
W ×4 at 0.9040 0.1591 0.7597; neighbours 3 W at 2.64–2.68 Å, 5 I at 2.72–2.81 Å
W ×4 at 0.8208 0.2549 0.7644; neighbours 3 W at 2.63–2.66 Å, 5 I at 2.74–2.82 Å
W ×4 at 0.8530 0.4946 0.7602; neighbours 3 W at 2.62–2.66 Å, 5 I at 2.72–2.82 Å
W ×4 at 0.9350 0.4013 0.7578; neighbours 3 W at 2.62–2.68 Å, 5 I at 2.73–2.80 Å
I ×4 at 0.8432 0.0716 0.5692; neighbours 3 W at 2.77–2.80 Å
I ×4 at 0.7896 0.4293 0.5725; neighbours 3 W at 2.75–2.79 Å
I ×4 at 0.9097 0.5779 0.5584; neighbours 3 W at 2.77–2.80 Å
I ×4 at 0.9634 0.2306 0.5582; neighbours 3 W at 2.76–2.79 Å
I ×4 at 0.8467 0.0837 0.9585; neighbours 2 W at 2.74 Å
I ×4 at 0.7932 0.4295 0.9542; neighbours 2 W at 2.72–2.74 Å
I ×4 at 0.9107 0.5729 0.9542; neighbours 2 W at 2.72–2.74 Å
I ×4 at 0.9616 0.2357 0.9551; neighbours 2 W at 2.72 Å
I ×4 at 0.8724 0.3114 0.2874; neighbours 1 W at 2.87 Å, 1 I at 2.93 Å
I ×4 at 0.9460 0.9122 0.7598; neighbours 1 W at 2.81 Å
I ×4 at 0.7339 0.1439 0.7686; neighbours 1 W at 2.82 Å, 1 I at 3.34 Å
I ×4 at 0.8202 0.7535 0.7664; neighbours 1 W at 2.82 Å, 1 I at 2.89 Å
I ×4 at 0.0195 0.5162 0.7585; neighbours 1 W at 2.77 Å
I ×4 at 0.7769 0.2409 0.2686; neighbours 2 I at 2.89–2.93 Å
I ×4 at 0.6405 0.3250 0.7596; neighbours 2 I at 2.75–3.34 Å
I ×4 at 0.0592 0.0460 0.7574; neighbours 1 I at 2.75 Å
Volume 765.1 Å³ per formula unit, formation energy −280 kJ/mol

### Li2Ce2Si3
Space group Cmcm (No. 63), 28 atoms in the conventional cell
Cell: a = 4.406 Å, b = 18.486 Å, c = 6.779 Å
Li ×8 at 0.5000 0.6882 0.5614; neighbours 1 Li at 2.56 Å, 4 Si at 2.58–2.71 Å, 5 Ce at 3.10–3.59 Å
Ce ×4 at 0.5000 0.9484 0.2500; neighbours 9 Si at 3.11–3.22 Å, 4 Li at 3.59 Å, 7 Ce at 3.88–4.41 Å
Ce ×4 at 0.0000 0.6582 0.2500; neighbours 6 Li at 3.10 Å, 8 Si at 3.11–3.57 Å, 5 Ce at 3.88–4.41 Å
Si ×8 at 0.5000 0.5580 0.0745; neighbours 2 Si at 2.37 Å, 1 Li at 2.58 Å, 6 Ce at 3.11–3.22 Å
Si ×4 at 0.5000 0.7803 0.2500; neighbours 6 Li at 2.61–2.71 Å, 5 Ce at 3.11–3.57 Å
Volume 138.0 Å³ per formula unit, formation energy −445 kJ/mol

### TbNi8Si3
Space group C2/c (No. 15), 48 atoms in the conventional cell
Cell: a = 6.285 Å, b = 13.575 Å, c = 7.453 Å, β = 113.36 °
Tb ×4 at 0.0000 0.3680 0.7500; neighbours 16 Ni at 2.92–3.45 Å, 6 Si at 3.12–3.29 Å
Si ×8 at 0.7690 0.0455 0.6758; neighbours 9 Ni at 2.33–2.65 Å, 2 Tb at 3.12–3.17 Å
Si ×4 at 0.7500 0.2500 0.0000; neighbours 10 Ni at 2.33–2.57 Å, 2 Tb at 3.29 Å
Ni ×8 at 0.9693 0.1685 0.5782; neighbours 3 Si at 2.34–2.54 Å, 7 Ni at 2.39–2.83 Å, 2 Tb at 2.97–3.03 Å
Ni ×8 at 0.6426 0.2089 0.6720; neighbours 3 Si at 2.33–2.35 Å, 7 Ni at 2.39–2.68 Å, 2 Tb at 3.00–3.09 Å
Ni ×8 at 0.6342 0.0739 0.9315; neighbours 4 Si at 2.33–2.49 Å, 7 Ni at 2.37–3.05 Å, 2 Tb at 2.92–3.07 Å
Ni ×4 at 0.5000 0.3770 0.7500; neighbours 8 Ni at 2.50–2.65 Å, 4 Si at 2.57–2.65 Å, 2 Tb at 3.14 Å
Ni ×4 at 0.5000 0.5000 0.0000; neighbours 4 Si at 2.36–2.39 Å, 6 Ni at 2.37–2.50 Å, 2 Tb at 3.45 Å
Volume 145.9 Å³ per formula unit, formation energy −643 kJ/mol

### Ba2Bi3O7
Space group Pmm2 (No. 25), 12 atoms in the conventional cell
Cell: a = 4.320 Å, b = 11.596 Å, c = 4.280 Å
Ba ×2 at 0.0000 0.8065 0.5300; neighbours 10 O at 2.64–3.37 Å
Bi ×2 at 0.5000 0.6383 0.9991; neighbours 5 O at 2.13–2.29 Å
Bi ×1 at 0.5000 0.0000 0.1344; neighbours 4 O at 2.12–2.24 Å
O ×1 at 0.0000 0.0000 0.9936; neighbours 2 Bi at 2.24 Å, 4 Ba at 2.99–3.21 Å
O ×2 at 0.5000 0.6657 0.4916; neighbours 2 Bi at 2.13–2.19 Å, 2 Ba at 2.71 Å
O ×2 at 0.0000 0.6635 0.0086; neighbours 2 Bi at 2.18 Å, 2 Ba at 2.64–2.78 Å
O ×2 at 0.5000 0.8339 0.9294; neighbours 2 Bi at 2.12–2.29 Å, 4 Ba at 2.77–3.37 Å
Volume 214.4 Å³ per formula unit, formation energy −1923 kJ/mol

### MgMn2O4
Space group P1 (No. 1), 7 atoms in the conventional cell
Cell: a = 2.898 Å, b = 3.083 Å, c = 8.326 Å, α = 88.56 °, β = 82.01 °, γ = 78.91 °
Mg ×1 at 0.2687 0.3222 0.1713; neighbours 5 O at 1.95–2.19 Å
Mn ×1 at 0.5382 0.5327 0.5374; neighbours 6 O at 1.88–2.69 Å
Mn ×1 at 0.8298 0.7761 0.8949; neighbours 6 O at 1.90–2.34 Å
O ×1 at 0.3316 0.2824 0.9067; neighbours 4 Mn at 1.90–2.34 Å, 1 Mg at 2.19 Å
O ×1 at 0.9247 0.7804 0.6634; neighbours 4 Mn at 1.91–2.63 Å
O ×1 at 0.1472 0.3081 0.4121; neighbours 3 Mn at 1.88–2.69 Å, 1 Mg at 1.99 Å
O ×1 at 0.7264 0.7688 0.1267; neighbours 1 Mn at 1.91 Å, 3 Mg at 1.95–2.08 Å
Volume 72.3 Å³ per formula unit, formation energy −1530 kJ/mol

### FeC2O6
Space group Fddd (No. 70), 72 atoms in the conventional cell, origin choice 2
Cell: a = 5.090 Å, b = 8.790 Å, c = 17.497 Å
Fe ×8 at 0.8750 0.8750 0.8750; neighbours 6 O at 1.63–1.95 Å
C ×16 at 0.3750 0.8750 0.9184; neighbours 2 O at 1.25 Å, 1 C at 1.52 Å
O ×32 at 0.1557 0.8757 0.9511; neighbours 1 C at 1.25 Å, 1 Fe at 1.95 Å
O ×16 at 0.3750 0.5608 0.8750; neighbours 1 Fe at 1.63 Å
Volume 97.9 Å³ per formula unit, formation energy −722 kJ/mol